## Crystal structures (computed, from a machine-learned potential, ±0.05 eV per atom)

### Na14Ca4Sn4Si7S5O48
Space group P1 (No. 1), 246 atoms in the conventional cell
Cell: a = 9.091 Å, b = 15.571 Å, c = 21.832 Å, α = 89.89 °, β = 89.98 °, γ = 89.24 °
Na: neighbours 5 to 8 O at 2.20–3.04 Å
Ca: neighbours 6 to 8 O at 2.16–3.14 Å
Si: neighbours 4 O at 1.58–1.70 Å
Sn: neighbours 6 O at 1.92–2.62 Å
S: neighbours 4 O at 1.44–1.52 Å
O: neighbours 0 to 1 Si at 1.58–1.70 Å, 0 to 4 Na at 2.20–3.04 Å, 0 to 2 Ca at 2.16–3.14 Å, 0 to 1 S at 1.44–1.52 Å, 0 to 1 Sn at 1.92–2.62 Å
Volume 1030.1 Å³ per formula unit, formation energy -198.67 eV per formula unit

### Li5Ni5Nb2O12
Space group C2 (No. 5), 48 atoms in the conventional cell
Cell: a = 5.021 Å, b = 8.983 Å, c = 9.832 Å, β = 101.35 °
Li ×4 at 0.7455 0.5689 0.7549; neighbours 6 O at 2.04–2.27 Å
Li ×4 at 0.2503 0.9316 0.2436; neighbours 6 O at 2.02–2.29 Å
Li ×2 at 0.5000 0.5823 0.0000; neighbours 6 O at 2.05–2.13 Å
Nb ×2 at 0.0000 0.7496 0.0000; neighbours 6 O at 1.98–2.01 Å
Nb ×2 at 0.5000 0.7499 0.5000; neighbours 6 O at 2.00–2.06 Å
Ni ×2 at 0.0000 0.9186 0.5000; neighbours 6 O at 2.04–2.11 Å
Ni ×4 at 0.7470 0.7487 0.2469; neighbours 6 O at 2.07–2.12 Å
Ni ×2 at 0.0000 0.5799 0.5000; neighbours 6 O at 2.05–2.10 Å
Ni ×2 at 0.5000 0.9197 0.0000; neighbours 6 O at 2.04–2.09 Å
O ×4 at 0.8794 0.9066 0.1206; neighbours 1 Nb at 2.01 Å, 3 Li at 2.02–2.13 Å, 2 Ni at 2.04–2.08 Å
O ×4 at 0.8728 0.7490 0.6188; neighbours 1 Nb at 2.00 Å, 3 Ni at 2.09 Å, 2 Li at 2.27–2.29 Å
O ×4 at 0.8837 0.5923 0.1188; neighbours 1 Nb at 1.99 Å, 3 Li at 2.04–2.09 Å, 2 Ni at 2.09 Å
O ×4 at 0.3785 0.9112 0.6232; neighbours 3 Ni at 2.04–2.12 Å, 1 Nb at 2.06 Å, 2 Li at 2.06–2.11 Å
O ×4 at 0.3661 0.7537 0.1193; neighbours 1 Nb at 1.98 Å, 2 Ni at 2.07–2.09 Å, 3 Li at 2.12–2.21 Å
O ×4 at 0.3787 0.5880 0.6235; neighbours 2 Li at 2.04–2.11 Å, 3 Ni at 2.05–2.11 Å, 1 Nb at 2.06 Å
Volume 217.4 Å³ per formula unit, formation energy -48.23 eV per formula unit

### HfRe2
Space group P6_3/mmc (No. 194), 12 atoms in the conventional cell
Cell: a = 5.240 Å, c = 8.578 Å
Hf ×4 at 0.3333 0.6667 0.0624; neighbours 12 Re at 3.05–3.08 Å, 4 Hf at 3.21 Å
Re ×2 at 0.0000 0.0000 0.0000; neighbours 6 Re at 2.65 Å, 6 Hf at 3.07 Å
Re ×6 at 0.8282 0.6564 0.2500; neighbours 6 Re at 2.54–2.70 Å, 6 Hf at 3.05–3.08 Å
Volume 51.0 Å³ per formula unit, formation energy -1.22 eV per formula unit

### BaSr7Fe8O20
Space group P1 (No. 1), 144 atoms in the conventional cell
Cell: a = 11.042 Å, b = 11.342 Å, c = 17.439 Å, α = 71.15 °, β = 71.68 °, γ = 89.98 °
Ba: neighbours 10 O at 2.58–3.62 Å
Sr: neighbours 9 O at 2.42–3.33 Å
Fe: neighbours 4 to 6 O at 1.83–2.43 Å
O: neighbours 1 to 2 Fe at 1.83–2.43 Å, 1 to 4 Sr at 2.42–3.33 Å, 0 to 3 Ba at 2.58–3.62 Å
Volume 487.4 Å³ per formula unit, formation energy -87.34 eV per formula unit

### Mg14TiSb
Space group P-6m2 (No. 187), 16 atoms in the conventional cell
Cell: a = 6.329 Å, c = 10.186 Å
Mg ×3 at 0.6706 0.8353 0.0000; neighbours 10 Mg at 3.10–3.20 Å, 2 Ti at 3.16 Å
Mg ×3 at 0.6642 0.8321 0.5000; neighbours 10 Mg at 3.14–3.19 Å, 2 Sb at 3.16 Å
Mg ×6 at 0.8295 0.1705 0.2454; neighbours 1 Ti at 3.07 Å, 10 Mg at 3.09–3.24 Å, 1 Sb at 3.15 Å
Mg ×2 at 0.3333 0.6667 0.2466; neighbours 12 Mg at 3.12–3.17 Å
Ti ×1 at 0.6667 0.3333 0.0000; neighbours 12 Mg at 3.07–3.16 Å
Sb ×1 at 0.6667 0.3333 0.5000; neighbours 12 Mg at 3.15–3.16 Å
Volume 353.4 Å³ per formula unit, formation energy -0.13 eV per formula unit

### NaSiCSbO7
Space group P1 (No. 1), 22 atoms in the conventional cell
Cell: a = 5.095 Å, b = 6.300 Å, c = 9.245 Å, α = 86.67 °, β = 86.22 °, γ = 86.59 °
Na ×1 at 0.7753 0.5483 0.1977; neighbours 7 O at 2.28–3.02 Å
Na ×1 at 0.1164 0.0681 0.8411; neighbours 4 O at 2.29–2.54 Å
Si ×1 at 0.3025 0.7372 0.4335; neighbours 4 O at 1.61–1.63 Å
Si ×1 at 0.7188 0.2515 0.5659; neighbours 4 O at 1.61–1.63 Å
Sb ×1 at 0.2454 0.2456 0.3455; neighbours 6 O at 1.92–2.04 Å, 1 C at 2.48 Å
Sb ×1 at 0.7764 0.7353 0.6530; neighbours 6 O at 1.90–2.04 Å, 1 C at 2.48 Å
C ×1 at 0.3764 0.2355 0.0822; neighbours 3 O at 1.21–1.34 Å, 1 Sb at 2.48 Å
C ×1 at 0.6124 0.7582 0.9108; neighbours 3 O at 1.21–1.34 Å, 1 Sb at 2.48 Å
O ×1 at 0.5313 0.7491 0.0372; neighbours 1 C at 1.21 Å, 1 Na at 2.28 Å
O ×1 at 0.1303 0.2723 0.1377; neighbours 1 C at 1.34 Å, 1 Sb at 2.04 Å, 1 Na at 2.49 Å
O ×1 at 0.5423 0.2138 0.1889; neighbours 1 C at 1.34 Å, 1 Sb at 2.03 Å, 1 Na at 2.49 Å
O ×1 at 0.1846 0.9481 0.3489; neighbours 1 Si at 1.61 Å, 1 Sb at 1.92 Å
O ×1 at 0.3096 0.5480 0.3214; neighbours 1 Si at 1.62 Å, 1 Sb at 1.95 Å, 2 Na at 2.57–3.02 Å
O ×1 at 0.8897 0.3175 0.4162; neighbours 1 Si at 1.63 Å, 1 Sb at 1.92 Å, 1 Na at 2.50 Å
O ×1 at 0.6048 0.7654 0.4735; neighbours 1 Si at 1.63 Å, 1 Sb at 1.92 Å, 1 Na at 3.02 Å
O ×1 at 0.4209 0.2139 0.5236; neighbours 1 Si at 1.63 Å, 1 Sb at 1.92 Å
O ×1 at 0.1298 0.6753 0.5806; neighbours 1 Si at 1.61 Å, 1 Sb at 1.90 Å
O ×1 at 0.8450 0.0386 0.6469; neighbours 1 Si at 1.62 Å, 1 Sb at 1.96 Å, 1 Na at 2.36 Å
O ×1 at 0.7190 0.4359 0.6793; neighbours 1 Si at 1.61 Å, 1 Sb at 1.93 Å
O ×1 at 0.4641 0.7964 0.7977; neighbours 1 C at 1.33 Å, 1 Sb at 2.04 Å, 1 Na at 2.42 Å
O ×1 at 0.8657 0.7291 0.8643; neighbours 1 C at 1.34 Å, 1 Sb at 2.03 Å, 1 Na at 2.54 Å
O ×1 at 0.4393 0.2213 0.9541; neighbours 1 C at 1.21 Å, 1 Na at 2.29 Å
Volume 147.6 Å³ per formula unit, formation energy -22.65 eV per formula unit

### EuIr2Ge2
Space group I4/mmm (No. 139), 10 atoms in the conventional cell
Cell: a = 4.159 Å, c = 10.485 Å
Eu ×2 at 0.0000 0.0000 0.0000; neighbours 10 Ge at 3.22–3.92 Å, 8 Ir at 3.35 Å, 4 Eu at 4.16 Å
Ge ×4 at 0.5000 0.5000 0.8737; neighbours 4 Ir at 2.45 Å, 1 Ge at 2.65 Å, 5 Eu at 3.22–3.92 Å
Ir ×4 at 0.5000 0.0000 0.7500; neighbours 4 Ge at 2.45 Å, 4 Ir at 2.94 Å, 4 Eu at 3.35 Å
Volume 90.7 Å³ per formula unit, formation energy -3.54 eV per formula unit

### SrC4O4F6
Space group R-3 (No. 148), 270 atoms in the conventional cell
Cell: a = 21.895 Å, c = 9.421 Å
Sr ×18 at 0.0773 0.7293 0.8346; neighbours 7 O at 2.46–2.71 Å, 1 F at 2.84 Å
C ×18 at 0.0911 0.8433 0.0364; neighbours 2 O at 1.24 Å, 1 C at 1.55 Å
C ×18 at 0.7650 0.2378 0.4636; neighbours 3 F at 1.32–1.34 Å, 1 C at 1.55 Å
C ×18 at 0.0199 0.7587 0.5036; neighbours 2 O at 1.23–1.26 Å, 1 C at 1.55 Å
C ×18 at 0.0602 0.8368 0.5508; neighbours 3 F at 1.32–1.35 Å, 1 C at 1.55 Å
O ×18 at 0.0366 0.7847 0.0460; neighbours 1 C at 1.24 Å, 2 Sr at 2.50–2.71 Å
O ×18 at 0.1414 0.8579 0.9545; neighbours 1 C at 1.25 Å, 2 Sr at 2.51–2.69 Å
O ×18 at 0.0240 0.7156 0.5857; neighbours 1 C at 1.26 Å, 2 Sr at 2.57 Å
O ×18 at 0.9903 0.7474 0.3876; neighbours 1 C at 1.23 Å, 1 Sr at 2.46 Å
F ×18 at 0.0460 0.8839 0.2216; neighbours 1 C at 1.32 Å
F ×18 at 0.8257 0.2658 0.5362; neighbours 1 C at 1.34 Å
F ×18 at 0.7667 0.2885 0.3825; neighbours 1 C at 1.33 Å
F ×18 at 0.0767 0.8429 0.6902; neighbours 1 C at 1.35 Å, 1 Sr at 2.84 Å
F ×18 at 0.1209 0.8702 0.4794; neighbours 1 C at 1.33 Å
F ×18 at 0.0242 0.8694 0.5289; neighbours 1 C at 1.32 Å
Volume 217.3 Å³ per formula unit, formation energy -28.50 eV per formula unit